## Relaxed crystal structures (computed, machine-learned potential, ±5 kJ/mol per atom)

### Na7Zr4Si5PO24
Space group P1 (No. 1), 123 atoms in the conventional cell
Cell: a = 9.119 Å, b = 9.119 Å, c = 22.110 Å, α = 89.74 °, β = 89.63 °, γ = 60.01 °
Na: neighbours 6 to 8 O at 2.35–3.03 Å
Zr: neighbours 6 O at 1.97–2.25 Å
Si: neighbours 4 O at 1.61–1.64 Å
P: neighbours 4 O at 1.52–1.54 Å
O: neighbours 0 to 1 Si at 1.61–1.64 Å, 1 Zr at 1.97–2.25 Å, 0 to 3 Na at 2.35–3.03 Å, 0 to 1 P at 1.52–1.54 Å
Volume 530.8 Å³ per formula unit, formation energy −12195 kJ/mol

---

### Lu2NiGe6
Space group Amm2 (No. 38), 18 atoms in the conventional cell
Cell: a = 3.969 Å, b = 3.913 Å, c = 20.938 Å
Lu ×2 at 0.0000 0.5000 0.7229
Lu ×2 at 0.0000 0.0000 0.8863
Ni ×2 at 0.5000 0.5000 0.9437
Ge ×2 at 0.0000 0.0000 0.5016
Ge ×2 at 0.0000 0.0000 0.6194
Ge ×2 at 0.5000 0.5000 0.5022
Ge ×2 at 0.5000 0.5000 0.6206
Ge ×2 at 0.5000 0.5000 0.8358
Ge ×2 at 0.5000 0.0000 0.7603
Volume 162.6 Å³ per formula unit, formation energy −444 kJ/mol

---

### MgNi2O4
Space group P1 (No. 1), 7 atoms in the conventional cell
Cell: a = 3.016 Å, b = 3.064 Å, c = 9.526 Å, α = 90.34 °, β = 98.53 °, γ = 119.45 °
Mg ×1 at 0.1278 0.5755 0.2121
Ni ×1 at 0.2784 0.1393 0.9296
Ni ×1 at 0.9821 0.9868 0.5203
O ×1 at 0.4105 0.2110 0.1370
O ×1 at 0.7023 0.3394 0.6123
O ×1 at 0.2590 0.6344 0.4211
O ×1 at 0.5733 0.7805 0.8747
Volume 75.5 Å³ per formula unit, formation energy −920 kJ/mol

---

### LiVP2O7
Space group P1 (No. 1), 44 atoms in the conventional cell
Cell: a = 6.356 Å, b = 9.223 Å, c = 10.428 Å, α = 64.38 °, β = 85.00 °, γ = 74.10 °
Li ×1 at 0.9871 0.0155 0.9830
Li ×1 at 0.4855 0.4969 0.0067
Li ×1 at 0.8282 0.9451 0.5055
Li ×1 at 0.1821 0.0451 0.4884
V ×1 at 0.2923 0.0984 0.7726
V ×1 at 0.3710 0.4836 0.7512
V ×1 at 0.6419 0.5074 0.2448
V ×1 at 0.7195 0.8928 0.2206
P ×1 at 0.8928 0.4312 0.7087
P ×1 at 0.1106 0.8034 0.7954
P ×1 at 0.7043 0.8115 0.9441
P ×1 at 0.6054 0.6829 0.4699
P ×1 at 0.8975 0.1883 0.1989
P ×1 at 0.1185 0.5596 0.2855
P ×1 at 0.4065 0.3084 0.5246
P ×1 at 0.3040 0.1797 0.0504
O ×1 at 0.6611 0.8453 0.4382
O ×1 at 0.0842 0.2650 0.1038
O ×1 at 0.3977 0.3237 0.9571
O ×1 at 0.6116 0.6682 0.0399
O ×1 at 0.0581 0.5093 0.7324
O ×1 at 0.4210 0.2984 0.6766
O ×1 at 0.3088 0.6558 0.8290
O ×1 at 0.6040 0.3413 0.4395
O ×1 at 0.2022 0.4583 0.4497
O ×1 at 0.2490 0.0935 0.9678
O ×1 at 0.4393 0.0554 0.1842
O ×1 at 0.6998 0.3356 0.1675
O ×1 at 0.0400 0.8944 0.6415
O ×1 at 0.8615 0.0728 0.1377
O ×1 at 0.7568 0.9023 0.0235
O ×1 at 0.9941 0.2549 0.7267
O ×1 at 0.9545 0.4794 0.2631
O ×1 at 0.8107 0.5335 0.5443
O ×1 at 0.4086 0.6499 0.5559
O ×1 at 0.1443 0.9215 0.8542
O ×1 at 0.6877 0.4521 0.7908
O ×1 at 0.9694 0.0946 0.3526
O ×1 at 0.5691 0.9335 0.8095
O ×1 at 0.5901 0.6924 0.3182
O ×1 at 0.3235 0.5373 0.2031
O ×1 at 0.9246 0.7262 0.8915
O ×1 at 0.0151 0.7348 0.2681
O ×1 at 0.3501 0.1464 0.5553
Volume 132.5 Å³ per formula unit, formation energy −2744 kJ/mol

---

## Relaxed crystal structures (±0.05 eV per atom)

### Li3PtF6
Space group P1 (No. 1), 10 atoms in the conventional cell
Cell: a = 5.057 Å, b = 5.067 Å, c = 5.337 Å, α = 63.67 °, β = 89.16 °, γ = 61.48 °
Li ×1 at 0.6953 0.6109 0.0752; neighbours 4 F at 1.86–1.94 Å
Li ×1 at 0.2520 0.6031 0.5894; neighbours 4 F at 1.83–1.98 Å
Li ×1 at 0.5032 0.0488 0.4526; neighbours 6 F at 1.94–2.11 Å
Pt ×1 at 0.0045 0.0361 0.9641; neighbours 6 F at 1.96–2.26 Å
F ×1 at 0.4212 0.5162 0.2778; neighbours 3 Li at 1.86–1.98 Å, 1 Pt at 2.25 Å
F ×1 at 0.5849 0.5821 0.7458; neighbours 3 Li at 1.83–2.00 Å, 1 Pt at 2.26 Å
F ×1 at 0.7634 0.8720 0.2125; neighbours 2 Li at 1.93–2.01 Å, 1 Pt at 1.97 Å
F ×1 at 0.2639 0.1826 0.7336; neighbours 2 Li at 1.89–2.06 Å, 1 Pt at 1.96 Å
F ×1 at 0.9202 0.8665 0.7259; neighbours 2 Li at 1.95–2.11 Å, 1 Pt at 1.97 Å
F ×1 at 0.0913 0.1817 0.2232; neighbours 2 Li at 1.93–2.07 Å, 1 Pt at 1.97 Å
Volume 104.3 Å³ per formula unit, formation energy -23.75 eV per formula unit

### La2IrAg
Space group Fm-3m (No. 225), 16 atoms in the conventional cell
Cell: a = 7.315 Å
La ×8 at 0.2500 0.2500 0.7500; neighbours 4 Ir at 3.17 Å, 4 Ag at 3.17 Å, 18 La at 3.66–5.17 Å
Ag ×4 at 0.0000 0.0000 0.0000; neighbours 8 La at 3.17 Å
Ir ×4 at 0.0000 0.5000 0.0000; neighbours 8 La at 3.17 Å
Volume 97.9 Å³ per formula unit, formation energy -1.49 eV per formula unit

### Cu2MnSiSe4
Space group Pmn2_1 (No. 31), 16 atoms in the conventional cell
Cell: a = 7.910 Å, b = 6.755 Å, c = 6.484 Å
Mn ×2 at 0.5000 0.8462 0.5010; neighbours 4 Se at 2.53–2.58 Å
Cu ×4 at 0.7532 0.3210 0.5141; neighbours 4 Se at 2.41–2.45 Å
Si ×2 at 0.5000 0.1762 0.0042; neighbours 4 Se at 2.27 Å
Se ×2 at 0.5000 0.8559 0.8959; neighbours 1 Si at 2.27 Å, 2 Cu at 2.41 Å, 1 Mn at 2.56 Å
Se ×4 at 0.7323 0.3394 0.8839; neighbours 1 Si at 2.28 Å, 2 Cu at 2.41–2.45 Å, 1 Mn at 2.58 Å
Se ×2 at 0.5000 0.1939 0.3556; neighbours 1 Si at 2.28 Å, 2 Cu at 2.41 Å, 1 Mn at 2.53 Å
Volume 173.2 Å³ per formula unit, formation energy -4.71 eV per formula unit

### KCuY2S4
Space group Cmcm (No. 63), 32 atoms in the conventional cell
Cell: a = 3.933 Å, b = 13.321 Å, c = 13.633 Å
K ×4 at 0.0000 0.3895 0.2500; neighbours 8 S at 3.07–3.71 Å
Y ×8 at 0.5000 0.3658 0.9367; neighbours 6 S at 2.70–2.79 Å
Cu ×4 at 0.0000 0.3379 0.7500; neighbours 4 S at 2.34 Å
S ×4 at 0.5000 0.0000 0.5000; neighbours 4 Y at 2.79 Å, 2 K at 3.71 Å
S ×8 at 0.5000 0.2644 0.1108; neighbours 1 Cu at 2.34 Å, 3 Y at 2.70–2.73 Å, 2 K at 3.20 Å
S ×4 at 0.5000 0.4332 0.7500; neighbours 2 Cu at 2.34 Å, 2 Y at 2.70 Å, 2 K at 3.07 Å
Volume 178.6 Å³ per formula unit, formation energy -15.67 eV per formula unit

### CaAs2O8
Space group P1 (No. 1), 22 atoms in the conventional cell
Cell: a = 6.936 Å, b = 6.942 Å, c = 7.272 Å, α = 106.01 °, β = 113.09 °, γ = 100.04 °
Ca ×1 at 0.3460 0.1479 0.1246; neighbours 7 O at 2.22–2.63 Å
Ca ×1 at 0.6795 0.8574 0.8890; neighbours 8 O at 2.23–3.06 Å
As ×1 at 0.0325 0.2623 0.4173; neighbours 4 O at 1.61–1.82 Å
As ×1 at 0.9751 0.7328 0.5934; neighbours 4 O at 1.62–1.77 Å
As ×1 at 0.5418 0.7402 0.2811; neighbours 4 O at 1.62–1.85 Å
As ×1 at 0.5754 0.2894 0.7766; neighbours 4 O at 1.62–1.88 Å
O ×1 at 0.0100 0.1111 0.1866; neighbours 1 As at 1.65 Å, 2 Ca at 2.38–2.53 Å
O ×1 at 0.0123 0.8948 0.8223; neighbours 1 As at 1.62 Å, 2 Ca at 2.40–2.52 Å
O ×1 at 0.1753 0.5135 0.4280; neighbours 1 O at 1.46 Å, 1 As at 1.81 Å
O ×1 at 0.8233 0.4833 0.5617; neighbours 1 O at 1.47 Å, 1 As at 1.77 Å
O ×1 at 0.1117 0.2067 0.6305; neighbours 1 As at 1.61 Å
O ×1 at 0.8350 0.7595 0.3580; neighbours 2 As at 1.69–1.85 Å
O ×1 at 0.7765 0.3264 0.3542; neighbours 1 O at 1.47 Å, 1 As at 1.82 Å, 1 Ca at 2.63 Å
O ×1 at 0.2241 0.6932 0.6193; neighbours 1 O at 1.46 Å, 1 As at 1.74 Å, 1 Ca at 2.79 Å
O ×1 at 0.9722 0.5800 0.9968; neighbours 1 O at 1.32 Å, 1 Ca at 3.06 Å
O ×1 at 0.8857 0.3725 0.9213; neighbours 1 O at 1.32 Å, 1 As at 1.88 Å
O ×1 at 0.5080 0.8774 0.1250; neighbours 1 As at 1.65 Å, 2 Ca at 2.35–2.43 Å
O ×1 at 0.5207 0.1303 0.8944; neighbours 1 As at 1.65 Å, 2 Ca at 2.35–2.41 Å
O ×1 at 0.4132 0.4886 0.1815; neighbours 1 As at 1.62 Å, 1 Ca at 2.22 Å
O ×1 at 0.5277 0.5139 0.8042; neighbours 1 As at 1.62 Å, 1 Ca at 2.23 Å
O ×1 at 0.5609 0.8661 0.5262; neighbours 1 As at 1.69 Å, 1 Ca at 2.46 Å
O ×1 at 0.4928 0.1527 0.5078; neighbours 1 As at 1.72 Å, 1 Ca at 2.55 Å
Volume 146.7 Å³ per formula unit, formation energy -14.59 eV per formula unit

### SrLaMn2O6
Space group P-42m (No. 111), 60 atoms in the conventional cell
Cell: a = 5.402 Å, c = 23.244 Å
Sr ×2 at 0.5000 0.5000 0.8341; neighbours 12 O at 2.59–2.89 Å
Sr ×2 at 0.0000 0.0000 0.6667; neighbours 12 O at 2.58–2.88 Å
Sr ×1 at 0.5000 0.5000 0.5000; neighbours 12 O at 2.58–2.88 Å
Sr ×1 at 0.5000 0.5000 0.0000; neighbours 12 O at 2.61–2.91 Å
La ×2 at 0.0000 0.0000 0.8334; neighbours 12 O at 2.53–2.92 Å
La ×2 at 0.5000 0.5000 0.6670; neighbours 12 O at 2.53–2.93 Å
La ×1 at 0.0000 0.0000 0.5000; neighbours 12 O at 2.53–2.93 Å
La ×1 at 0.0000 0.0000 0.0000; neighbours 12 O at 2.55–2.82 Å
Mn ×4 at 0.0000 0.5000 0.7501; neighbours 6 O at 1.93 Å
Mn ×4 at 0.5000 0.0000 0.5834; neighbours 6 O at 1.93 Å
Mn ×4 at 0.0000 0.5000 0.0833; neighbours 6 O at 1.92–1.94 Å
O ×4 at 0.0000 0.5000 0.8335; neighbours 2 Mn at 1.93 Å, 2 La at 2.70 Å, 2 Sr at 2.70 Å
O ×4 at 0.2823 0.7177 0.7489; neighbours 2 Mn at 1.93 Å, 2 La at 2.53–2.92 Å, 2 Sr at 2.59–2.88 Å
O ×4 at 0.7818 0.7818 0.7514; neighbours 2 Mn at 1.93 Å, 2 La at 2.53–2.91 Å, 2 Sr at 2.58–2.89 Å
O ×4 at 0.5000 0.0000 0.6668; neighbours 2 Mn at 1.94 Å, 2 Sr at 2.70 Å, 2 La at 2.70 Å
O ×4 at 0.7826 0.2174 0.5819; neighbours 2 Mn at 1.93 Å, 2 La at 2.53–2.93 Å, 2 Sr at 2.58–2.88 Å
O ×4 at 0.2826 0.2826 0.5850; neighbours 2 Mn at 1.93 Å, 2 La at 2.53–2.93 Å, 2 Sr at 2.58–2.88 Å
O ×2 at 0.0000 0.5000 0.5000; neighbours 2 Mn at 1.94 Å, 2 Sr at 2.70 Å, 2 La at 2.70 Å
O ×4 at 0.2697 0.7303 0.0829; neighbours 2 Mn at 1.92 Å, 2 Sr at 2.61 Å, 2 La at 2.82 Å
O ×4 at 0.7833 0.7833 0.0835; neighbours 2 Mn at 1.93 Å, 2 La at 2.54 Å, 2 Sr at 2.89–2.91 Å
O ×2 at 0.5000 0.0000 0.0000; neighbours 2 Mn at 1.94 Å, 2 Sr at 2.70 Å, 2 La at 2.70 Å
Volume 113.0 Å³ per formula unit, formation energy -28.01 eV per formula unit